Relaxed crystal structures (calculated, from a machine-learned potential, ±0.03 eV per atom)

AgPbF6
Space group P-1 (No. 2), 8 atoms in the conventional cell
Cell: a = 5.118 Å, b = 5.159 Å, c = 5.721 Å, α = 88.90 °, β = 65.81 °, γ = 61.58 °
Ag ×1 at 0.0000 0.0000 0.0000; neighbours 6 F at 2.08–2.45 Å
Pb ×1 at 0.0000 0.5000 0.5000; neighbours 6 F at 1.99–2.08 Å
F ×2 at 0.8610 0.8872 0.7402; neighbours 1 Pb at 2.08 Å, 1 Ag at 2.08 Å
F ×2 at 0.8292 0.7578 0.2543; neighbours 1 Pb at 2.08 Å, 1 Ag at 2.09 Å
F ×2 at 0.5509 0.5574 0.7261; neighbours 1 Pb at 1.99 Å, 1 Ag at 2.45 Å
Volume 118.2 Å³ per formula unit, formation energy -12.90 eV per formula unit

---

AgPdZr2F11
Space group C2/m (No. 12), 30 atoms in the conventional cell
Cell: a = 9.384 Å, b = 6.974 Å, c = 7.794 Å, β = 115.77 °
Zr ×4 at 0.9926 0.5000 0.2635; neighbours 7 F at 1.94–2.14 Å
Ag ×2 at 0.0000 0.0000 0.5000; neighbours 4 F at 2.35 Å
Pd ×2 at 0.5000 0.5000 0.0000; neighbours 6 F at 2.16 Å
F ×8 at 0.0176 0.2161 0.8094; neighbours 1 Zr at 2.05 Å, 1 Pd at 2.17 Å
F ×2 at 0.0000 0.5000 0.0000; neighbours 2 Zr at 2.08 Å
F ×4 at 0.0000 0.6629 0.5000; neighbours 2 Zr at 2.14 Å, 1 Ag at 2.35 Å
F ×4 at 0.7551 0.5000 0.1544; neighbours 1 Zr at 2.01 Å, 1 Pd at 2.16 Å
F ×4 at 0.7774 0.5000 0.6114; neighbours 1 Zr at 1.94 Å, 1 Ag at 2.36 Å
Volume 229.7 Å³ per formula unit, formation energy -45.78 eV per formula unit

---

RbAgF3
Space group Pm-3m (No. 221), 5 atoms in the conventional cell
Cell: a = 4.309 Å
Rb ×1 at 0.0000 0.0000 0.0000; neighbours 12 F at 3.05 Å
Ag ×1 at 0.5000 0.5000 0.5000; neighbours 6 F at 2.15 Å
F ×3 at 0.0000 0.5000 0.5000; neighbours 2 Ag at 2.15 Å, 4 Rb at 3.05 Å
Volume 80.0 Å³ per formula unit, formation energy -9.51 eV per formula unit

---

Rb2AgRuF6
Space group I4/mmm (No. 139), 20 atoms in the conventional cell
Cell: a = 6.139 Å, c = 8.744 Å
Rb ×4 at 0.5000 0.0000 0.2500; neighbours 12 F at 3.07 Å
Ag ×2 at 0.5000 0.5000 0.0000; neighbours 6 F at 2.35–2.37 Å
Ru ×2 at 0.5000 0.5000 0.5000; neighbours 6 F at 1.97–2.02 Å
F ×8 at 0.7265 0.7265 0.5000; neighbours 1 Ru at 1.97 Å, 1 Ag at 2.37 Å, 4 Rb at 3.09 Å
F ×4 at 0.0000 0.0000 0.2315; neighbours 1 Ru at 2.02 Å, 1 Ag at 2.35 Å, 4 Rb at 3.07 Å
Volume 164.8 Å³ per formula unit, formation energy -21.85 eV per formula unit

---

Rb2AgSbF6
Space group Fm-3m (No. 225), 40 atoms in the conventional cell
Cell: a = 9.098 Å
Rb ×8 at 0.7500 0.7500 0.7500; neighbours 12 F at 3.22 Å
Ag ×4 at 0.5000 0.5000 0.0000; neighbours 6 F at 2.39 Å
Sb ×4 at 0.0000 0.0000 0.5000; neighbours 6 F at 2.16 Å
F ×24 at 0.0000 0.0000 0.7377; neighbours 1 Sb at 2.16 Å, 1 Ag at 2.39 Å, 4 Rb at 3.22 Å
Volume 188.2 Å³ per formula unit, formation energy -23.37 eV per formula unit

---

Rb2AgScF6
Space group Fm-3m (No. 225), 40 atoms in the conventional cell
Cell: a = 8.785 Å
Rb ×8 at 0.7500 0.2500 0.2500; neighbours 12 F at 3.11 Å
Sc ×4 at 0.0000 0.5000 0.5000; neighbours 6 F at 2.00 Å
Ag ×4 at 0.0000 0.0000 0.5000; neighbours 6 F at 2.39 Å
F ×24 at 0.7278 0.0000 0.5000; neighbours 1 Sc at 2.00 Å, 1 Ag at 2.39 Å, 4 Rb at 3.11 Å
Volume 169.5 Å³ per formula unit, formation energy -31.93 eV per formula unit

---

Rb2AgTiF6
Space group I4/mmm (No. 139), 20 atoms in the conventional cell
Cell: a = 6.173 Å, c = 8.639 Å
Rb ×4 at 0.0000 0.5000 0.2500; neighbours 12 F at 3.08–3.10 Å
Ti ×2 at 0.0000 0.0000 0.0000; neighbours 6 F at 1.91–1.99 Å
Ag ×2 at 0.5000 0.5000 0.0000; neighbours 6 F at 2.37–2.41 Å
F ×8 at 0.2721 0.7279 0.5000; neighbours 1 Ti at 1.99 Å, 1 Ag at 2.37 Å, 4 Rb at 3.08 Å
F ×4 at 0.0000 0.0000 0.2211; neighbours 1 Ti at 1.91 Å, 1 Ag at 2.41 Å, 4 Rb at 3.10 Å
Volume 164.6 Å³ per formula unit, formation energy -29.40 eV per formula unit

---

Rb2AgVF6
Space group Fm-3m (No. 225), 40 atoms in the conventional cell
Cell: a = 8.629 Å
Rb ×8 at 0.2500 0.2500 0.7500; neighbours 12 F at 3.06 Å
V ×4 at 0.0000 0.5000 0.0000; neighbours 6 F at 1.93 Å
Ag ×4 at 0.5000 0.5000 0.0000; neighbours 6 F at 2.39 Å
F ×24 at 0.5000 0.5000 0.7236; neighbours 1 V at 1.93 Å, 1 Ag at 2.39 Å, 4 Rb at 3.06 Å
Volume 160.6 Å³ per formula unit, formation energy -27.83 eV per formula unit


Mixtures of solids and their lowest-energy products at 0 K

AgF + TcF4: no products of lower energy found

2 Ag2O + Pu = 4 Ag + PuO2
Formation energies (eV): Ag2O -0.36; Pu 0.00; Ag 0.00; PuO2 -10.82.
ΔE = 4×(0.00) + 1×(-10.82) − 2×(-0.36) − 1×(0.00) = -10.10 ± 0.14 eV

LaCl3 + Y: no products of lower energy found

2 FeCl3 + 2 Hg = 2 FeCl2 + Hg2Cl2
Formation energies (eV): FeCl3 -4.242; Hg 0.000; FeCl2 -3.579; Hg2Cl2 -2.727.
ΔE = 2×(-3.579) + 1×(-2.727) − 2×(-4.242) − 2×(0.000) ≈ -1.40 ± 0.2 eV

LuN + ScN: no products of lower energy found

NiI2 + Zn = Ni + ZnI2
Formation energies (eV): NiI2 -1.015; Zn 0.000; Ni 0.000; ZnI2 -2.251.
ΔE = 1×(0.000) + 1×(-2.251) − 1×(-1.015) − 1×(0.000) ≈ -1.24 ± 0.08 eV

Tm2S3 + Cr: no products of lower energy found

5 CCl4 + 4 Pa = 5 C + 4 PaCl5
Formation energies (eV): CCl4 -1.468; Pa 0.000; C 0.000; PaCl5 -12.315.
ΔE = 5×(0.000) + 4×(-12.315) − 5×(-1.468) − 4×(0.000) ≈ -41.92 ± 0.6 eV


Reactions of solids, 0 K

2 AgF + MgTe -> Ag2Te + MgF2   -130 ± 4 kcal/mol
Na2Te + BaBr2 -> 2 NaBr + BaTe   -11 ± 4 kcal/mol
Rb2Se + 2 AgBr -> 2 RbBr + Ag2Se   -64 ± 5 kcal/mol


Mixtures of solids and their lowest-energy products at 0 K

4 AgF + Tc → 4 Ag + TcF4   -165 ± 17 kJ/mol
BeO + Sb2O5: no products of lower energy found
2 HF + 2 EuF2 → H2 + 2 EuF3   -175 ± 50 kJ/mol
CeTe2 + Er → CeTe + ErTe   -172 ± 15 kJ/mol


Crystal structures of AgF2 (±7 meV/atom)

A) Cmce, 40.1 Å³ per formula unit, energy above the lowest 6 meV/atom
   Ag: 4 F at 2.08 Å
   F: 2 Ag at 2.08 Å
B) Pbca, 40.3 Å³ per formula unit, energy above the lowest 0 meV/atom
   Ag: 6 F at 2.07–2.55 Å
   F: 3 Ag at 2.07–2.55 Å


Relaxed crystal structures (±0.03 eV per atom)

Rb2AgMnF6
Space group I4/mmm (No. 139), 20 atoms in the conventional cell
Cell: a = 6.060 Å, c = 8.724 Å
Rb ×4; neighbours 12 F at 3.03–3.07 Å
Mn ×2; neighbours 6 F at 1.86–2.07 Å
Ag ×2; neighbours 6 F at 2.29–2.43 Å
F ×8; neighbours 1 Mn at 1.86 Å, 1 Ag at 2.43 Å, 4 Rb at 3.07 Å
F ×4; neighbours 1 Mn at 2.07 Å, 1 Ag at 2.29 Å, 4 Rb at 3.03 Å
Volume 160.2 Å³ per formula unit, formation energy −26.05 eV per formula unit
Same arrangement of atoms: Cs2TlNbF6, Rb2CuRuF6, Cs2KTiF6, K2NaRuF6

Na2AgMoF6
Space group Fm-3m (No. 225), 40 atoms in the conventional cell
Cell: a = 8.714 Å
Na ×8
Ag ×4; neighbours 6 F at 2.33 Å
Mo ×4; neighbours 6 F at 2.03 Å
F ×24; neighbours 1 Mo at 2.03 Å, 1 Ag at 2.33 Å
Volume 165.4 Å³ per formula unit, formation energy −22.21 eV per formula unit
Same arrangement of atoms: RbK2NdCl6, Na2AgYF6, Na2TlCuBr6, Na2TlVF6

Ag3P2NO6F2
Space group C2 (No. 5), 112 atoms in the conventional cell
Cell: a = 31.316 Å, b = 5.244 Å, c = 10.065 Å, β = 105.43 °
Ag ×4; neighbours 3 O at 2.06–2.21 Å
Ag ×4; neighbours 4 O at 2.22–2.67 Å
Ag ×2; neighbours 4 O at 2.22–2.44 Å
Ag ×2; neighbours 6 O at 2.36–2.66 Å
Ag ×4; neighbours 4 O at 2.28–2.61 Å
Ag ×4; neighbours 4 O at 2.28–2.63 Å
Ag ×4; neighbours 4 O at 2.11 Å
P ×4; neighbours 3 O at 1.50–1.53 Å, 1 F at 1.56 Å
P ×4; neighbours 3 O at 1.50–1.53 Å, 1 F at 1.56 Å
P ×4; neighbours 3 O at 1.49–1.53 Å, 1 F at 1.56 Å
P ×4; neighbours 3 O at 1.50–1.53 Å, 1 F at 1.56 Å
N ×4
N ×4
O ×4; neighbours 1 P at 1.53 Å, 2 Ag at 2.11–2.28 Å
O ×4; neighbours 1 P at 1.53 Å, 2 Ag at 2.12–2.28 Å
O ×4; neighbours 1 P at 1.50 Å, 2 Ag at 2.30–2.61 Å
O ×4; neighbours 1 P at 1.50 Å, 2 Ag at 2.29–2.63 Å
O ×4; neighbours 1 P at 1.52 Å, 2 Ag at 2.12–2.42 Å
O ×4; neighbours 1 P at 1.51 Å, 2 Ag at 2.12–2.42 Å
O ×4; neighbours 1 P at 1.53 Å, 1 Ag at 2.07 Å
O ×4; neighbours 1 P at 1.50 Å, 3 Ag at 2.22–2.67 Å
O ×4; neighbours 1 P at 1.53 Å, 2 Ag at 2.22–2.26 Å
O ×4; neighbours 1 P at 1.53 Å, 2 Ag at 2.06–2.66 Å
O ×4; neighbours 1 P at 1.49 Å, 2 Ag at 2.36–2.38 Å
O ×4; neighbours 1 P at 1.52 Å, 2 Ag at 2.21–2.44 Å
F ×4; neighbours 1 P at 1.56 Å
F ×4; neighbours 1 P at 1.56 Å
F ×4; neighbours 1 P at 1.56 Å
F ×4; neighbours 1 P at 1.56 Å
Volume 199.2 Å³ per formula unit, formation energy −16.82 eV per formula unit

Na2AgF4
Space group P2_1/c (No. 14), 14 atoms in the conventional cell
Cell: a = 3.295 Å, b = 10.295 Å, c = 6.026 Å, β = 114.05 °
Na ×4; neighbours 6 F at 2.23–2.37 Å
Ag ×2; neighbours 4 F at 2.06 Å
F ×4; neighbours 1 Ag at 2.07 Å, 3 Na at 2.32–2.37 Å
F ×4; neighbours 1 Ag at 2.06 Å, 3 Na at 2.23–2.29 Å
Volume 93.3 Å³ per formula unit, formation energy −15.49 eV per formula unit


Relaxed crystal structures (±3 kJ/mol per atom)

Li3Ag2F5
Space group P1 (No. 1), 40 atoms in the conventional cell
Cell: a = 5.356 Å, b = 7.885 Å, c = 12.125 Å, α = 95.66 °, β = 96.46 °, γ = 95.95 °
Li ×1; neighbours 4 F at 1.83–1.92 Å
Li ×1; neighbours 4 F at 1.73–1.88 Å
Li ×1; neighbours 4 F at 1.78–1.88 Å
Li ×1; neighbours 4 F at 1.80–1.89 Å
Li ×1; neighbours 4 F at 1.75–1.94 Å
Li ×1; neighbours 4 F at 1.79–1.92 Å
Li ×1; neighbours 4 F at 1.82–1.85 Å
Li ×1; neighbours 4 F at 1.78–1.94 Å
Li ×1; neighbours 4 F at 1.84–1.86 Å
Li ×1; neighbours 4 F at 1.79–1.94 Å
Li ×1; neighbours 4 F at 1.80–1.98 Å
Li ×1; neighbours 4 F at 1.80–1.91 Å
Ag ×1; neighbours 5 F at 2.36–2.54 Å
Ag ×1; neighbours 4 F at 2.24–2.47 Å
Ag ×1; neighbours 4 F at 2.22–2.57 Å
Ag ×1; neighbours 5 F at 2.27–2.64 Å
Ag ×1; neighbours 5 F at 2.33–2.65 Å
Ag ×1; neighbours 4 F at 2.37–2.51 Å
Ag ×1; neighbours 4 F at 2.26–2.42 Å
Ag ×1; neighbours 4 F at 2.26–2.44 Å
F ×1; neighbours 3 Li at 1.85–1.94 Å, 1 Ag at 2.37 Å
F ×1; neighbours 2 Li at 1.80 Å, 2 Ag at 2.36–2.54 Å
F ×1; neighbours 2 Li at 1.83–1.88 Å, 3 Ag at 2.24–2.64 Å
F ×1; neighbours 3 Li at 1.83–1.90 Å, 1 Ag at 2.42 Å
F ×1; neighbours 2 Li at 1.80–1.85 Å, 2 Ag at 2.22–2.36 Å
F ×1; neighbours 3 Li at 1.73–1.82 Å, 1 Ag at 2.45 Å
F ×1; neighbours 2 Li at 1.79–1.83 Å, 2 Ag at 2.47–2.49 Å
F ×1; neighbours 2 Li at 1.90–1.94 Å, 3 Ag at 2.26–2.57 Å
F ×1; neighbours 3 Li at 1.85–1.92 Å, 1 Ag at 2.33 Å
F ×1; neighbours 2 Li at 1.75–1.82 Å, 2 Ag at 2.27–2.42 Å
F ×1; neighbours 2 Li at 1.88–1.94 Å, 2 Ag at 2.28–2.31 Å
F ×1; neighbours 2 Li at 1.80 Å, 2 Ag at 2.29–2.38 Å
F ×1; neighbours 2 Li at 1.84–1.87 Å, 2 Ag at 2.26–2.47 Å
F ×1; neighbours 2 Li at 1.79 Å, 2 Ag at 2.40–2.43 Å
F ×1; neighbours 2 Li at 1.78–1.85 Å, 1 Ag at 2.36 Å
F ×1; neighbours 3 Li at 1.85–1.98 Å, 3 Ag at 2.51–2.65 Å
F ×1; neighbours 3 Li at 1.86–1.89 Å, 1 Ag at 2.44 Å
F ×1; neighbours 3 Li at 1.85–1.91 Å, 1 Ag at 2.43 Å
F ×1; neighbours 3 Li at 1.78–1.83 Å, 1 Ag at 2.33 Å
F ×1; neighbours 2 Li at 1.83 Å, 2 Ag at 2.33–2.37 Å
Volume 125.7 Å³ per formula unit, formation energy -2180 kJ/mol

LiAg2F4
Space group P-1 (No. 2), 14 atoms in the conventional cell
Cell: a = 5.447 Å, b = 6.109 Å, c = 6.653 Å, α = 69.61 °, β = 75.16 °, γ = 68.17 °
Li ×2; neighbours 4 F at 1.82–1.92 Å
Ag ×1; neighbours 6 F at 2.06–2.51 Å
Ag ×1; neighbours 4 F at 2.06 Å
Ag ×2; neighbours 5 F at 2.34–2.55 Å
F ×2; neighbours 2 Li at 1.88–1.92 Å, 1 Ag at 2.12 Å
F ×2; neighbours 1 Li at 1.84 Å, 3 Ag at 2.07–2.55 Å
F ×2; neighbours 4 Ag at 2.06–2.51 Å
F ×2; neighbours 1 Li at 1.82 Å, 2 Ag at 2.06–2.34 Å
Volume 95.3 Å³ per formula unit, formation energy -1133 kJ/mol

Li2AgF5
Space group C2/c (No. 15), 32 atoms in the conventional cell
Cell: a = 10.046 Å, b = 4.932 Å, c = 8.109 Å, β = 111.08 °
Li ×8; neighbours 4 F at 1.81–1.96 Å
Ag ×4; neighbours 6 F at 1.89–2.46 Å
F ×8; neighbours 2 Li at 1.92–1.94 Å, 1 Ag at 1.94 Å
F ×8; neighbours 1 Ag at 1.89 Å, 1 Li at 1.96 Å
F ×4; neighbours 2 Li at 1.81 Å, 2 Ag at 2.46 Å
Volume 93.7 Å³ per formula unit, formation energy -1582 kJ/mol

Li2AgF4
Space group C2/c (No. 15), 28 atoms in the conventional cell
Cell: a = 11.016 Å, b = 5.727 Å, c = 4.950 Å, β = 106.56 °
Li ×4; neighbours 6 F at 1.98–2.05 Å
Li ×4; neighbours 6 F at 1.95–2.03 Å
Ag ×4; neighbours 4 F at 2.07 Å
F ×8; neighbours 3 Li at 1.98–2.05 Å, 1 Ag at 2.07 Å
F ×8; neighbours 3 Li at 1.95–1.98 Å, 1 Ag at 2.07 Å
Volume 74.8 Å³ per formula unit, formation energy -1545 kJ/mol

LiAgF4
Space group Pbcn (No. 60), 24 atoms in the conventional cell
Cell: a = 4.713 Å, b = 11.006 Å, c = 5.545 Å
Li ×4; neighbours 6 F at 1.90–2.31 Å
Ag ×4; neighbours 6 F at 1.90–2.51 Å
F ×8; neighbours 2 Ag at 1.90–2.51 Å, 1 Li at 1.99 Å
F ×8; neighbours 2 Li at 1.90–2.31 Å, 1 Ag at 1.92 Å
Volume 71.9 Å³ per formula unit, formation energy -993 kJ/mol

Li2Ag3F6
Space group C2/m (No. 12), 22 atoms in the conventional cell
Cell: a = 5.318 Å, b = 5.298 Å, c = 9.630 Å, β = 101.17 °
Li ×4; neighbours 5 F at 1.80–1.98 Å
Ag ×2; neighbours 8 F at 2.09–2.63 Å
Ag ×4; neighbours 2 F at 2.30–2.65 Å
F ×8; neighbours 2 Li at 1.90–1.98 Å, 2 Ag at 2.09–2.63 Å
F ×4; neighbours 1 Li at 1.80 Å, 2 Ag at 2.30–2.65 Å
Volume 133.1 Å³ per formula unit, formation energy -1929 kJ/mol


Median bond lengths in relaxed crystals

Ag(III)–F: neighbours 4; average length, median 1.90 Å; average length, middle 80% 1.90–1.91 Å; crystals 8; example LiAgF4. Ag(III)–F: neighbours 6; average length, median 2.04 Å; average length, middle 80% 2.03–2.05 Å; crystals 7; example AgBaMgF7.